Crystal structures (computed, ±5 kJ/mol per atom)

### Cu3PbAlSe4
Space group P-43m (No. 215), 9 atoms in the conventional cell
Cell: a = 5.983 Å
Al ×1; neighbours 4 Se at 2.36 Å
Cu ×3; neighbours 4 Se at 2.52 Å
Pb ×1; neighbours 4 Se at 2.83 Å
Se ×4; neighbours 1 Al at 2.36 Å, 3 Cu at 2.52 Å, 1 Pb at 2.83 Å
Volume 214.2 Å³ per formula unit, formation energy -339 kJ/mol

### Na2Ti2O5
Space group C2/m (No. 12), 18 atoms in the conventional cell
Cell: a = 11.744 Å, b = 3.651 Å, c = 5.694 Å, β = 99.56 °
Na ×4; neighbours 5 O at 2.29–2.77 Å
Ti ×4; neighbours 5 O at 1.70–2.04 Å
O ×4; neighbours 1 Ti at 1.70 Å, 2 Na at 2.31 Å
O ×4; neighbours 3 Ti at 1.95–2.04 Å, 1 Na at 2.29 Å
O ×2; neighbours 2 Ti at 1.90 Å, 4 Na at 2.77 Å
Volume 120.4 Å³ per formula unit, formation energy -2475 kJ/mol

### BaMg6MnO8
Space group Pm (No. 6), 16 atoms in the conventional cell
Cell: a = 4.177 Å, b = 4.177 Å, c = 11.087 Å, β = 90.26 °
Ba ×1; neighbours 6 O at 2.48–3.61 Å
Mg ×1; neighbours 6 O at 2.09–2.26 Å
Mg ×1; neighbours 5 O at 2.02–2.10 Å
Mg ×1; neighbours 6 O at 2.09–2.39 Å
Mg ×1; neighbours 5 O at 2.03–2.12 Å
Mg ×1; neighbours 6 O at 2.09–2.39 Å
Mg ×1; neighbours 5 O at 2.03–2.12 Å
Mn ×1; neighbours 6 O at 2.04–2.54 Å
O ×1; neighbours 1 Mn at 2.04 Å, 4 Mg at 2.10 Å, 1 Ba at 3.61 Å
O ×1; neighbours 4 Mg at 2.12 Å, 1 Mn at 2.54 Å, 1 Ba at 2.89 Å
O ×1; neighbours 6 Mg at 2.02–2.12 Å
O ×1; neighbours 5 Mg at 2.09–2.26 Å
O ×1; neighbours 4 Mg at 2.03–2.39 Å, 2 Mn at 2.09 Å
O ×1; neighbours 3 Mg at 2.09 Å, 2 Ba at 2.48 Å
O ×1; neighbours 4 Mg at 2.03–2.39 Å, 2 Mn at 2.09 Å
O ×1; neighbours 3 Mg at 2.09 Å, 2 Ba at 2.48 Å
Volume 193.4 Å³ per formula unit, formation energy -4293 kJ/mol

### H4NBrO4
Space group Pnma (No. 62), 40 atoms in the conventional cell
Cell: a = 8.739 Å, b = 6.250 Å, c = 7.452 Å
H ×4; neighbours 1 N at 1.02 Å
H ×4; neighbours 1 N at 1.02 Å
H ×8; neighbours 1 N at 1.02 Å
Br ×4; neighbours 4 O at 1.61 Å
N ×4; neighbours 4 H at 1.02 Å
O ×8; neighbours 1 Br at 1.61 Å
O ×4; neighbours 1 Br at 1.61 Å
O ×4; neighbours 1 Br at 1.61 Å
Volume 101.8 Å³ per formula unit, formation energy -219 kJ/mol

### Rb2Cd3H6S3O16
Space group Cmc2_1 (No. 36), 120 atoms in the conventional cell
Cell: a = 18.287 Å, b = 8.038 Å, c = 10.194 Å
Rb ×8; neighbours 11 O at 2.93–3.65 Å
Cd ×8; neighbours 6 O at 2.25–2.35 Å
Cd ×4; neighbours 6 O at 2.24–2.35 Å
H ×4; neighbours 1 O at 0.96 Å
H ×4; neighbours 1 O at 0.96 Å
H ×8; neighbours 1 O at 0.98 Å
H ×8; neighbours 1 O at 0.97 Å
S ×8; neighbours 4 O at 1.46–1.49 Å
S ×4; neighbours 4 O at 1.47–1.49 Å
O ×8; neighbours 1 S at 1.49 Å, 1 Cd at 2.26 Å, 2 Rb at 3.03–3.12 Å
O ×8; neighbours 1 S at 1.48 Å, 1 Cd at 2.30 Å, 2 Rb at 3.10–3.13 Å
O ×8; neighbours 1 S at 1.47 Å, 1 Cd at 2.25 Å, 1 Rb at 3.03 Å
O ×8; neighbours 1 S at 1.46 Å, 3 Rb at 2.95–3.65 Å
O ×4; neighbours 1 S at 1.47 Å, 1 Cd at 2.35 Å, 2 Rb at 3.48 Å
O ×4; neighbours 1 S at 1.49 Å, 1 Cd at 2.27 Å
O ×8; neighbours 1 S at 1.47 Å, 1 Cd at 2.35 Å, 1 Rb at 3.07 Å
O ×4; neighbours 1 H at 0.96 Å, 3 Cd at 2.26–2.35 Å
O ×4; neighbours 1 H at 0.96 Å, 3 Cd at 2.24–2.27 Å
O ×8; neighbours 2 H at 0.97 Å, 1 Cd at 2.29 Å, 1 Rb at 2.93 Å
Volume 374.6 Å³ per formula unit, formation energy -4594 kJ/mol

### ReSeS
Space group P-1 (No. 2), 12 atoms in the conventional cell
Cell: a = 6.446 Å, b = 6.539 Å, c = 7.027 Å, α = 62.40 °, β = 78.99 °, γ = 61.40 °
Re ×2; neighbours 3 S at 2.31–2.47 Å, 3 Se at 2.46–2.60 Å, 1 Re at 2.81 Å
Re ×2; neighbours 3 S at 2.42–2.47 Å, 3 Se at 2.46–2.49 Å, 2 Re at 2.74–2.81 Å
Se ×2; neighbours 3 Re at 2.46–2.48 Å
Se ×2; neighbours 3 Re at 2.49–2.60 Å
S ×2; neighbours 3 Re at 2.44–2.47 Å
S ×2; neighbours 3 Re at 2.31–2.42 Å
Volume 57.6 Å³ per formula unit, formation energy -151 kJ/mol